## Relaxed crystal structures (calculated, from a machine-learned potential, ±1.2 kcal/mol per atom)

### CoGdO3
Space group Pm-3m (No. 221), 5 atoms in the conventional cell
Cell: a = 3.701 Å
Gd ×1 at 0.0000 0.0000 0.0000; neighbours 12 O at 2.62 Å
Co ×1 at 0.5000 0.5000 0.5000; neighbours 6 O at 1.85 Å
O ×3 at 0.5000 0.0000 0.5000; neighbours 2 Co at 1.85 Å, 4 Gd at 2.62 Å
Volume 50.7 Å³ per formula unit, formation energy -279 kcal/mol
Same arrangement of atoms: SmSbO3, BeNpO3, SrWO3, BaMoO3

### SrCoPrGdO6
Space group Pc (No. 7), 20 atoms in the conventional cell
Cell: a = 5.598 Å, b = 5.710 Å, c = 9.715 Å, β = 124.35 °
Sr ×2 at 0.2397 0.2858 0.7483; neighbours 11 O at 2.49–3.35 Å
Pr ×2 at 0.7639 0.8042 0.7506; neighbours 9 O at 2.37–3.31 Å
Gd ×2 at 0.4999 0.7381 0.9994; neighbours 6 O at 2.21–2.24 Å
Co ×2 at 0.0013 0.2469 1.0000; neighbours 6 O at 1.87–1.93 Å
O ×2 at 0.8485 0.9819 0.0422; neighbours 1 Co at 1.89 Å, 1 Gd at 2.24 Å, 1 Sr at 2.49 Å, 2 Pr at 2.63–2.79 Å
O ×2 at 0.1218 0.4729 0.4491; neighbours 1 Co at 1.91 Å, 1 Gd at 2.24 Å, 1 Pr at 2.42 Å, 2 Sr at 2.76–2.80 Å
O ×2 at 0.7728 0.4263 0.0497; neighbours 1 Co at 1.90 Å, 1 Gd at 2.21 Å, 1 Pr at 2.38 Å, 2 Sr at 2.75–2.87 Å
O ×2 at 0.2249 0.9502 0.4611; neighbours 1 Co at 1.87 Å, 1 Gd at 2.24 Å, 2 Sr at 2.51–3.35 Å, 2 Pr at 2.62–2.85 Å
O ×2 at 0.3280 0.7302 0.7292; neighbours 1 Co at 1.93 Å, 1 Gd at 2.23 Å, 2 Pr at 2.37–3.31 Å, 2 Sr at 2.61–3.23 Å
O ×2 at 0.6992 0.2164 0.7705; neighbours 1 Co at 1.90 Å, 1 Gd at 2.22 Å, 1 Pr at 2.41 Å, 2 Sr at 2.49–3.18 Å
Volume 128.2 Å³ per formula unit, formation energy -647 kcal/mol

### SrCo2Gd2O7
Space group P2_1/c (No. 14), 48 atoms in the conventional cell
Cell: a = 5.430 Å, b = 5.424 Å, c = 19.889 Å, β = 105.79 °
Sr ×4 at 0.7590 0.2583 0.0001; neighbours 12 O at 2.54–3.09 Å
Gd ×4 at 0.0457 0.7331 0.8197; neighbours 9 O at 2.26–3.17 Å
Gd ×4 at 0.5854 0.2284 0.3199; neighbours 9 O at 2.21–3.16 Å
Co ×4 at 0.1481 0.2517 0.3971; neighbours 6 O at 1.89–1.97 Å
Co ×4 at 0.3513 0.2408 0.0910; neighbours 6 O at 1.83–2.28 Å
O ×4 at 0.3702 0.4959 0.3772; neighbours 2 Co at 1.90–1.98 Å, 2 Gd at 2.34 Å, 2 Sr at 3.07–3.09 Å
O ×4 at 0.0015 0.2922 0.7957; neighbours 1 Co at 1.97 Å, 5 Gd at 2.26–3.08 Å
O ×4 at 0.3868 0.0029 0.3931; neighbours 2 Co at 1.89–1.97 Å, 2 Gd at 2.37–2.39 Å, 2 Sr at 2.80–2.82 Å
O ×4 at 0.0855 0.9961 0.5916; neighbours 2 Co at 1.90–2.03 Å, 2 Gd at 2.44–2.46 Å, 2 Sr at 2.54 Å
O ×4 at 0.8964 0.0048 0.8936; neighbours 2 Co at 1.89–1.98 Å, 2 Gd at 2.37–2.40 Å, 2 Sr at 2.79 Å
O ×4 at 0.2802 0.2829 0.4961; neighbours 2 Co at 1.83–1.91 Å, 4 Sr at 2.59–2.86 Å
O ×4 at 0.4065 0.3009 0.2078; neighbours 5 Gd at 2.21–3.17 Å, 1 Co at 2.28 Å
Volume 140.9 Å³ per formula unit, formation energy -736 kcal/mol

### SrCoGdO4
Space group Cmcm (No. 63), 28 atoms in the conventional cell
Cell: a = 5.265 Å, b = 11.944 Å, c = 5.293 Å
Sr ×4 at 0.0000 0.8958 0.7500; neighbours 9 O at 2.36–2.65 Å
Gd ×4 at 0.5000 0.8828 0.2500; neighbours 9 O at 2.30–2.69 Å
Co ×4 at 0.5000 0.7516 0.7500; neighbours 6 O at 1.87–2.06 Å
O ×4 at 0.0000 0.5756 0.2500; neighbours 1 Co at 2.06 Å, 3 Gd at 2.30–2.69 Å, 2 Sr at 2.65 Å
O ×4 at 0.5000 0.5937 0.7500; neighbours 1 Co at 1.89 Å, 3 Sr at 2.36–2.65 Å, 2 Gd at 2.65 Å
O ×8 at 0.2500 0.7500 0.0000; neighbours 2 Co at 1.87 Å, 2 Gd at 2.45 Å, 2 Sr at 2.55 Å
Volume 83.2 Å³ per formula unit, formation energy -437 kcal/mol

### Gd12Co6Pb
Space group Im-3 (No. 204), 38 atoms in the conventional cell
Cell: a = 9.740 Å
Gd ×24 at 0.8020 0.5000 0.6940; neighbours 4 Co at 2.69–3.50 Å, 1 Pb at 3.50 Å, 10 Gd at 3.55–3.86 Å
Co ×12 at 0.0000 0.6136 0.5000; neighbours 1 Co at 2.21 Å, 8 Gd at 2.69–3.50 Å
Pb ×2 at 0.5000 0.5000 0.5000; neighbours 12 Gd at 3.50 Å
Volume 462.0 Å³ per formula unit, formation energy -98 kcal/mol
Same arrangement of atoms: Sm12Co6In, La12Ni6Pb, Y12Ni6Pb, Sm12Co6Pb

### GdCo9Si4
Space group I4/mcm (No. 140), 56 atoms in the conventional cell
Cell: a = 7.691 Å, c = 11.451 Å
Gd ×4 at 0.0000 0.0000 0.2500; neighbours 16 Co at 3.12–3.29 Å, 8 Si at 3.21 Å
Co ×16 at 0.1981 0.0703 0.5000; neighbours 7 Co at 2.29–3.23 Å, 4 Si at 2.46–2.53 Å, 2 Gd at 3.29 Å
Co ×16 at 0.1307 0.6307 0.3195; neighbours 4 Si at 2.29–2.41 Å, 7 Co at 2.49–3.04 Å, 2 Gd at 3.12 Å
Co ×4 at 0.0000 0.5000 0.0000; neighbours 4 Si at 2.31 Å, 8 Co at 2.38–2.51 Å
Si ×16 at 0.6681 0.1681 0.3774; neighbours 9 Co at 2.29–2.53 Å, 2 Gd at 3.21 Å
Volume 169.3 Å³ per formula unit, formation energy -143 kcal/mol
Same arrangement of atoms: CeCo9Ge4, TbCo9Si4, CeFe9Si4, ErCo9Si4

### GdCo9Si4
Space group I4/mcm (No. 140), 56 atoms in the conventional cell
Cell: a = 7.744 Å, c = 11.985 Å
Gd ×4 at 0.5000 0.5000 0.2500; neighbours 18 Co at 3.00–3.68 Å, 8 Si at 3.15 Å
Co ×16 at 0.0212 0.7253 0.5000; neighbours 7 Co at 2.13–3.02 Å, 4 Si at 2.29–2.89 Å, 2 Gd at 3.68 Å
Co ×16 at 0.3838 0.1162 0.3196; neighbours 4 Si at 2.26–2.44 Å, 6 Co at 2.43–3.37 Å, 2 Gd at 3.22 Å
Co ×4 at 0.0000 0.0000 0.0000; neighbours 4 Co at 2.13 Å, 2 Gd at 3.00 Å
Si ×16 at 0.1834 0.3166 0.3644; neighbours 8 Co at 2.26–2.89 Å, 2 Gd at 3.15 Å
Volume 179.7 Å³ per formula unit, formation energy -46 kcal/mol

### GdCoSi
Space group P4/nmm (No. 129), 6 atoms in the conventional cell, origin choice 2
Cell: a = 3.941 Å, c = 6.830 Å
Gd ×2 at 0.7500 0.7500 0.3235; neighbours 6 Si at 2.94–3.48 Å, 4 Co at 2.96 Å, 8 Gd at 3.69–3.94 Å
Co ×2 at 0.7500 0.2500 0.0000; neighbours 4 Si at 2.34 Å, 4 Co at 2.79 Å, 4 Gd at 2.96 Å
Si ×2 at 0.7500 0.7500 0.8144; neighbours 4 Co at 2.34 Å, 6 Gd at 2.94–3.48 Å
Volume 53.1 Å³ per formula unit, formation energy -51 kcal/mol
Same arrangement of atoms: CeRuSi, CeFeSi, PrCoP

* * *

### Gd3Co4Sn13
Space group Pm-3n (No. 223), 40 atoms in the conventional cell
Cell: a = 9.453 Å
Gd ×6; neighbours 12 Sn at 3.29–3.35 Å, 4 Co at 3.34 Å, 2 Gd at 4.73 Å
Co ×8; neighbours 6 Sn at 2.57 Å, 3 Gd at 3.34 Å
Sn ×2; neighbours 12 Sn at 3.24 Å
Sn ×24; neighbours 2 Co at 2.57 Å, 4 Sn at 2.96–3.24 Å, 3 Gd at 3.29–3.35 Å
Volume 422.4 Å³ per formula unit, formation energy −197 kcal/mol
Same arrangement of atoms: U3Rh4Sn13, Pr3Ru4Sn13, Pr3Ir4Sn13, Ce3Ru4Sn13

---

### GdCo2Zn20
Space group Fd-3m (No. 227), 184 atoms in the conventional cell
Cell: a = 13.966 Å
Gd ×8; neighbours 16 Zn at 3.02–3.10 Å
Zn ×96; neighbours 10 Zn at 2.61–2.99 Å, 1 Co at 2.69 Å, 1 Gd at 3.10 Å
Zn ×48; neighbours 2 Co at 2.47 Å, 10 Zn at 2.62–2.74 Å
Zn ×16; neighbours 12 Zn at 2.99 Å, 2 Gd at 3.02 Å
Co ×16; neighbours 12 Zn at 2.47–2.69 Å
Volume 340.5 Å³ per formula unit, formation energy −94 kcal/mol
Same arrangement of atoms: UIr2Zn20, TbNi2Cd20, PrPd2Cd20, UCo2Zn20